# Relaxed crystal structures (calculated, machine-learned potential, ±1.2 kcal/mol per atom)

### Fe8Ti6O21
Space group P1 (No. 1), 70 atoms in the conventional cell
Cell: a = 7.452 Å, b = 8.768 Å, c = 12.111 Å, α = 82.94 °, β = 84.38 °, γ = 66.85 °
Ti: neighbours 6 O at 1.84–2.16 Å
Fe: neighbours 6 O at 1.93–2.21 Å
O: neighbours 1 to 2 Ti at 1.84–2.16 Å, 2 to 3 Fe at 1.93–2.21 Å
Volume 360.5 Å³ per formula unit, formation energy -1972 kcal/mol

### H4PNO2F2
Space group Pnma (No. 62), 40 atoms in the conventional cell
Cell: a = 7.746 Å, b = 6.455 Å, c = 7.864 Å
P ×4; neighbours 2 O at 1.47 Å, 2 F at 1.55 Å
H ×4; neighbours 1 N at 1.02 Å
H ×4; neighbours 1 N at 1.02 Å
H ×8; neighbours 1 N at 1.03 Å
N ×4; neighbours 4 H at 1.02–1.03 Å
O ×8; neighbours 1 P at 1.47 Å
F ×4; neighbours 1 P at 1.55 Å
F ×4; neighbours 1 P at 1.55 Å
Volume 98.3 Å³ per formula unit, formation energy -369 kcal/mol

### Rb2NaRuF6
Space group I4/mmm (No. 139), 20 atoms in the conventional cell
Cell: a = 5.948 Å, c = 8.540 Å
Rb ×4; neighbours 12 F at 2.98–3.00 Å
Na ×2; neighbours 6 F at 2.24 Å
Ru ×2; neighbours 6 F at 1.97–2.03 Å
F ×4; neighbours 1 Ru at 2.03 Å, 1 Na at 2.24 Å, 4 Rb at 2.98 Å
F ×8; neighbours 1 Ru at 1.97 Å, 1 Na at 2.24 Å, 4 Rb at 3.00 Å
Volume 151.1 Å³ per formula unit, formation energy -601 kcal/mol

### Ga2C6P4NO14
Space group P-1 (No. 2), 54 atoms in the conventional cell
Cell: a = 9.622 Å, b = 9.801 Å, c = 9.879 Å, α = 63.14 °, β = 75.85 °, γ = 66.56 °
Ga ×2; neighbours 4 O at 1.79–1.84 Å
Ga ×2; neighbours 5 O at 1.84–2.00 Å
P ×2; neighbours 3 O at 1.49–1.59 Å, 1 C at 1.85 Å
P ×2; neighbours 4 O at 1.49–1.63 Å
P ×2; neighbours 3 O at 1.44–1.62 Å, 1 C at 1.85 Å
P ×2; neighbours 3 O at 1.48–1.58 Å, 1 C at 1.86 Å
C ×2; neighbours 2 O at 1.37 Å, 2 P at 1.85 Å
C ×2; neighbours 2 O at 1.20–1.31 Å, 1 P at 1.86 Å
C ×2; neighbours 2 C at 1.48 Å, 1 N at 1.66 Å
C ×2; neighbours 2 C at 1.46 Å, 1 N at 1.69 Å
C ×2; neighbours 2 C at 1.48–1.50 Å, 1 N at 1.56 Å
C ×2; neighbours 2 C at 1.46–1.48 Å, 1 N at 1.55 Å
N ×2; neighbours 4 C at 1.55–1.69 Å
O ×2; neighbours 2 P at 1.59 Å
O ×2; neighbours 1 P at 1.51 Å, 1 Ga at 1.89 Å
O ×2; neighbours 1 P at 1.51 Å, 1 Ga at 1.84 Å
O ×2; neighbours 1 P at 1.49 Å, 1 Ga at 1.84 Å
O ×2; neighbours 1 P at 1.44 Å
O ×2; neighbours 2 P at 1.58–1.63 Å
O ×2; neighbours 2 P at 1.57–1.62 Å
O ×2; neighbours 1 P at 1.48 Å, 1 Ga at 1.99 Å
O ×2; neighbours 1 P at 1.49 Å, 1 Ga at 2.00 Å
O ×2; neighbours 1 P at 1.51 Å, 1 Ga at 1.83 Å
O ×2; neighbours 1 C at 1.37 Å, 1 Ga at 1.84 Å
O ×2; neighbours 1 C at 1.31 Å, 1 Ga at 1.82 Å
O ×2; neighbours 1 C at 1.38 Å, 1 Ga at 1.79 Å
O ×2; neighbours 1 C at 1.20 Å
Volume 380.1 Å³ per formula unit, formation energy -643 kcal/mol

### CuSnP2O8
Space group P2_1/m (No. 11), 24 atoms in the conventional cell
Cell: a = 4.853 Å, b = 5.918 Å, c = 9.768 Å, β = 92.49 °
Cu ×2; neighbours 4 O at 1.88–2.02 Å
Sn ×2; neighbours 6 O at 1.99–2.13 Å
P ×2; neighbours 4 O at 1.51–1.55 Å
P ×2; neighbours 4 O at 1.49–1.57 Å
O ×2; neighbours 1 P at 1.53 Å, 1 Sn at 2.00 Å
O ×2; neighbours 1 P at 1.51 Å, 1 Cu at 1.88 Å
O ×4; neighbours 1 P at 1.55 Å, 1 Sn at 2.03 Å
O ×4; neighbours 1 P at 1.57 Å, 1 Cu at 2.02 Å, 1 Sn at 2.13 Å
O ×2; neighbours 1 P at 1.52 Å, 1 Sn at 1.99 Å
O ×2; neighbours 1 P at 1.49 Å, 1 Cu at 1.90 Å
Volume 140.1 Å³ per formula unit, formation energy -583 kcal/mol

### K3Mn5Si12O30
Space group P6/mcc (No. 192), 100 atoms in the conventional cell
Cell: a = 10.447 Å, c = 14.143 Å
K ×4; neighbours 9 O at 2.81–2.96 Å
K ×2; neighbours 12 O at 2.99 Å
Mn ×6; neighbours 4 O at 2.07 Å
Mn ×4; neighbours 6 O at 2.20 Å
Si ×24; neighbours 4 O at 1.59–1.63 Å
O ×12; neighbours 2 Si at 1.62 Å, 1 K at 2.81 Å
O ×24; neighbours 2 Si at 1.62 Å, 1 K at 2.99 Å
O ×24; neighbours 1 Si at 1.59 Å, 2 Mn at 2.07–2.20 Å, 1 K at 2.96 Å
Volume 668.4 Å³ per formula unit, formation energy -3322 kcal/mol

### Yb2Ni21B6
Space group Fm-3m (No. 225), 116 atoms in the conventional cell
Cell: a = 10.593 Å
Yb ×8; neighbours 16 Ni at 2.52–2.92 Å
Ni ×4; neighbours 12 Ni at 2.53 Å
Ni ×32; neighbours 3 B at 2.09 Å, 9 Ni at 2.38–2.67 Å, 1 Yb at 2.52 Å
Ni ×48; neighbours 2 B at 2.09 Å, 10 Ni at 2.44–2.67 Å, 2 Yb at 2.92 Å
B ×24; neighbours 8 Ni at 2.09 Å
Volume 297.1 Å³ per formula unit, formation energy -196 kcal/mol

### GaBO3
Space group P1 (No. 1), 5 atoms in the conventional cell
Cell: a = 3.143 Å, b = 4.500 Å, c = 4.782 Å, α = 113.45 °, β = 101.78 °, γ = 101.97 °
Ga ×1; neighbours 4 O at 1.79–1.89 Å
B ×1; neighbours 3 O at 1.33–1.45 Å
O ×1; neighbours 1 B at 1.34 Å, 1 Ga at 1.79 Å
O ×1; neighbours 1 B at 1.33 Å, 1 Ga at 1.79 Å
O ×1; neighbours 1 B at 1.45 Å, 2 Ga at 1.88 Å
Volume 57.5 Å³ per formula unit, formation energy -272 kcal/mol